## Relaxed crystal structure (computed, ±5 kJ/mol per atom)

### GdHCO4
Space group P2_12_12_1 (No. 19), 28 atoms in the conventional cell
Cell: a = 4.841 Å, b = 7.051 Å, c = 8.346 Å
Gd ×4 at 0.4934 0.8878 0.3346; neighbours 10 O at 2.29–2.82 Å
H ×4 at 0.6331 0.2477 0.4720; neighbours 1 O at 0.97 Å
C ×4 at 0.0029 0.0502 0.1752; neighbours 3 O at 1.27 Å
O ×4 at 0.7823 0.1011 0.1025; neighbours 1 C at 1.28 Å, 3 Gd at 2.48–2.82 Å
O ×4 at 0.7393 0.4081 0.8851; neighbours 1 C at 1.28 Å, 3 Gd at 2.49–2.63 Å
O ×4 at 0.4977 0.2069 0.3933; neighbours 1 H at 0.97 Å, 2 Gd at 2.29 Å
O ×4 at 0.9910 0.9492 0.3014; neighbours 1 C at 1.27 Å, 2 Gd at 2.46–2.49 Å
Volume 71.2 Å³ per formula unit, formation energy -1619 kJ/mol


## Relaxed crystal structure (±0.03 eV/atom)

### Gd2CI
Space group P6_3/mmc (No. 194), 8 atoms in the conventional cell
Cell: a = 3.784 Å, c = 14.752 Å
Gd ×4 at 0.3333 0.6667 0.4136
C ×2 at 0.0000 0.0000 0.5000
I ×2 at 0.6667 0.3333 0.2500
Volume 91.4 Å³ per formula unit, formation energy -0.937 eV/atom